Crystal structures of Zn2V3O8 (computed, ±2 kcal/mol)

1) P31c, 137.2 Å³ per formula unit, energy above the lowest 0.0 kcal/mol
   V: 6 O at 1.74–2.04 Å, 2 V at 2.81 Å
   Zn: 4 to 6 O at 1.94–2.11 Å
   O: 2 to 3 V at 1.74–2.04 Å, 0 to 2 Zn at 1.94–2.11 Å
2) P1, 141.2 Å³ per formula unit, energy above the lowest 14.3 kcal/mol
   V: 6 O at 1.74–2.14 Å
   Zn: 4 O at 1.93–1.98 Å
   O: 1 Zn at 1.93–1.98 Å, 2 to 3 V at 1.74–2.14 Å
3) C2/m, 135.4 Å³ per formula unit, energy above the lowest 6.6 kcal/mol
   V: 6 O at 1.81–2.09 Å, 0 to 1 V at 2.47 Å
   Zn: 5 O at 1.96–2.10 Å
   O: 2 to 3 V at 1.81–2.09 Å, 0 to 2 Zn at 1.96–2.10 Å


Relaxed crystal structure (±0.7 kcal/mol per atom)

Zn2V3O8
Space group C2/m (No. 12), 26 atoms in the conventional cell
Cell: a = 10.201 Å, b = 5.700 Å, c = 4.849 Å, β = 106.10 °
V ×4 at 0.0000 0.7169 0.5000; neighbours 6 O at 1.85–2.09 Å, 1 V at 2.47 Å
V ×2 at 0.5000 0.5000 0.0000; neighbours 6 O at 1.81–2.00 Å
Zn ×4 at 0.2771 0.0000 0.8783; neighbours 5 O at 1.96–2.10 Å
O ×4 at 0.1111 0.5000 0.3907; neighbours 2 V at 1.85 Å, 1 Zn at 1.96 Å
O ×4 at 0.0991 0.0000 0.3720; neighbours 3 V at 1.81–2.09 Å
O ×8 at 0.3838 0.2673 0.1320; neighbours 2 V at 1.87–2.00 Å, 2 Zn at 2.07–2.10 Å
Volume 135.4 Å³ per formula unit, formation energy -676 kcal/mol